## Mg2MMo3S8 in R-3m (No. 166): M = Sc, Y and La (computed, machine-learned potential, ±0.03 eV per atom)

- Mg2ScMo3S8: a 7.379 Å, c 18.014 Å, volume per formula unit 283.1 Å³, formation energy -15.42 eV per formula unit
- Mg2YMo3S8: a 7.425 Å, c 18.347 Å, volume per formula unit 292.0 Å³, formation energy -15.63 eV per formula unit
- Mg2LaMo3S8: a 7.440 Å, c 18.835 Å, volume per formula unit 301.0 Å³, formation energy -14.94 eV per formula unit

## LMo2S4 in C2/c (No. 15): L = V, Cr, Fe and Co (±0.7 kcal/mol per atom)

{"compound": "VMo2S4", "a (Å)": "11.894", "b (Å)": "6.470", "c (Å)": "12.861", "β (°)": "114.3", "volume per formula unit (Å³)": "112.8", "formation energy from the elements (kcal/mol)": "-148"}
{"compound": "CrMo2S4", "a (Å)": "11.836", "b (Å)": "6.502", "c (Å)": "12.876", "β (°)": "113.6", "volume per formula unit (Å³)": "113.5", "formation energy from the elements (kcal/mol)": "-135"}
{"compound": "FeMo2S4", "a (Å)": "11.779", "b (Å)": "6.516", "c (Å)": "13.010", "β (°)": "114.2", "volume per formula unit (Å³)": "113.9", "formation energy from the elements (kcal/mol)": "-121"}
{"compound": "CoMo2S4", "a (Å)": "11.730", "b (Å)": "6.520", "c (Å)": "12.760", "β (°)": "115.1", "volume per formula unit (Å³)": "110.5", "formation energy from the elements (kcal/mol)": "-120"}

## Numbers of S neighbours of Mo, 612 sites with S alone

- 6: share 97%
- 4: share 2%

## Crystal structures of Mo3S4 (±5 kJ/mol)

1) P-1, 111.2 Å³ per formula unit, energy above the lowest 0.0 kJ/mol; a = 6.361 Å, b = 6.571 Å, c = 6.806 Å, α = 104.2 °, β = 117.6 °, γ = 104.1 °
   Mo (0.715, 0.998, 0.494): 6 S at 2.37–2.53 Å, 1 Mo at 2.78 Å
   Mo (0.553, 0.517, 0.822): 6 S at 2.36–2.63 Å, 2 Mo at 2.82–2.85 Å
   Mo (0.020, 0.514, 0.808): 6 S at 2.36–2.61 Å, 2 Mo at 2.79–2.82 Å
   S (0.466, 0.786, 0.049): 4 Mo at 2.37–2.46 Å
   S (0.945, 0.732, 0.526): 5 Mo at 2.52–2.63 Å
   S (0.012, 0.203, 0.932): 4 Mo at 2.36–2.42 Å
   S (0.552, 0.286, 0.464): 5 Mo at 2.37–2.53 Å

2) P2_1/m, 130.7 Å³ per formula unit, energy above the lowest 62.7 kJ/mol; a = 9.064 Å, b = 3.195 Å, c = 9.787 Å, β = 112.7 °
   Mo (0.632, 0.250, 0.065): 5 S at 2.33–3.05 Å, 2 Mo at 2.74 Å
   Mo (0.566, 0.250, 0.615): 5 S at 2.34–2.55 Å, 2 Mo at 2.64 Å
   Mo (0.906, 0.750, 0.055): 5 S at 2.36–2.43 Å, 2 Mo at 2.83 Å
   S (0.458, 0.250, 0.810): 4 Mo at 2.33–2.46 Å
   S (0.710, 0.750, 0.542): 3 Mo at 2.34–2.38 Å
   S (0.098, 0.750, 0.759): 3 Mo at 2.39–2.43 Å
   S (0.189, 0.750, 0.142): 5 Mo at 2.36–3.05 Å

3) R-3, 131.4 Å³ per formula unit, energy above the lowest 17.6 kJ/mol; a = 9.150 Å, c = 10.872 Å
   Mo (0.015, 0.177, 0.389): 5 S at 2.41–2.45 Å, 4 Mo at 2.69–2.87 Å
   S (0.712, 0.031, 0.420): 4 Mo at 2.41–2.45 Å
   S (0.000, 0.000, 0.218): 3 Mo at 2.42 Å

## Crystal structures of MoSO6 (±1.2 kcal/mol)

A) Pna2_1, 107.2 Å³ per formula unit, relative energy 0.0 kcal/mol; a = 24.600 Å, b = 8.570 Å, c = 12.198 Å
   Mo: 6 O at 1.67–2.27 Å
   S: 4 O at 1.44–1.49 Å
   O: 1 Mo at 1.67–2.27 Å, 0 to 1 S at 1.44–1.49 Å
B) C2/c, 110.6 Å³ per formula unit, relative energy 0.2 kcal/mol; a = 26.207 Å, b = 12.175 Å, c = 8.581 Å, β = 104.2 °
   Mo: 6 O at 1.67–2.28 Å
   S: 4 O at 1.44–1.49 Å
   O: 0 to 1 S at 1.44–1.49 Å, 1 Mo at 1.67–2.28 Å

## Crystal structures of LiMo6S8 (±7 meV/atom)

A) R-3, 265.7 Å³ per formula unit, energy above the lowest 5 meV/atom; a = 9.219 Å, c = 10.830 Å
   Li: 2 S at 2.39 Å
   Mo: 5 S at 2.42–2.47 Å, 4 Mo at 2.68–2.81 Å
   S: 0 to 1 Li at 2.39 Å, 3 to 4 Mo at 2.42–2.47 Å

B) P-1, 266.7 Å³ per formula unit, energy above the lowest 0 meV/atom; a = 6.458 Å, b = 8.929 Å, c = 9.269 Å, α = 89.9 °, β = 89.6 °, γ = 86.4 °
   Li: 4 S at 2.43–2.56 Å
   Mo: 5 S at 2.40–2.49 Å, 4 Mo at 2.63–2.83 Å
   S: 3 to 4 Mo at 2.40–2.49 Å, 0 to 1 Li at 2.43–2.56 Å

## Crystal structures of Mg14MoSb (±10 kJ/mol)

1) Amm2, 342.4 Å³ per formula unit, relative energy 36.2 kJ/mol
   Mg: 8 to 12 Mg at 3.02–3.22 Å, 0 to 2 Sb at 3.03–3.22 Å, 0 to 2 Mo at 2.99–3.15 Å
   Sb: 10 Mg at 3.03–3.22 Å, 2 Mo at 3.10 Å
   Mo: 10 Mg at 2.99–3.15 Å, 2 Sb at 3.10 Å

2) P-6m2, 342.6 Å³ per formula unit, relative energy 0.0 kJ/mol
   Mg: 10 to 12 Mg at 3.04–3.24 Å, 0 to 2 Mo at 2.98–3.14 Å, 0 to 2 Sb at 3.14 Å
   Sb: 12 Mg at 3.14 Å
   Mo: 12 Mg at 2.98–3.14 Å

## Median bond lengths in relaxed crystals

- Mo(IV)–Se: neighbours 6, average length, median 2.52 Å, average length, middle 80% 2.52–2.52 Å, crystals 6, example MoSe2